Crystal structures (computed, machine-learned potential, ±5 kJ/mol per atom)

### Tb4FeGa6Ge6
Space group Im-3m (No. 229), 34 atoms in the conventional cell
Cell: a = 8.511 Å
Tb ×8 at 0.7500 0.7500 0.2500; neighbours 6 Ga at 3.01 Å, 6 Ge at 3.03 Å, 2 Fe at 3.69 Å, 6 Tb at 4.26 Å
Ga ×12 at 0.5000 0.7500 0.0000; neighbours 4 Ge at 2.78 Å, 4 Ga at 3.01 Å, 4 Tb at 3.01 Å
Fe ×2 at 0.0000 0.0000 0.0000; neighbours 6 Ge at 2.46 Å, 8 Tb at 3.69 Å
Ge ×12 at 0.5000 0.5000 0.7894; neighbours 1 Fe at 2.46 Å, 4 Ga at 2.78 Å, 4 Tb at 3.03 Å
Volume 308.2 Å³ per formula unit, formation energy -913 kJ/mol

### Ga2FeZr6H10
Space group P-62c (No. 190), 38 atoms in the conventional cell
Cell: a = 7.977 Å, c = 7.106 Å
Zr ×6 at 0.7388 0.0000 0.0000; neighbours 7 H at 2.06–2.16 Å
Zr ×6 at 0.4240 0.0451 0.2500; neighbours 5 H at 2.04–2.10 Å
Ga ×4 at 0.3333 0.6667 0.0500; neighbours 1 Ga at 2.84 Å
Fe ×2 at 0.0000 0.0000 0.2500; neighbours 5 H at 1.68–1.78 Å
H ×6 at 0.2802 0.0000 0.0000; neighbours 4 Zr at 2.05–2.16 Å
H ×6 at 0.4084 0.2922 0.2500; neighbours 4 Zr at 2.04–2.08 Å
H ×6 at 0.1231 0.2433 0.2500; neighbours 1 Fe at 1.68 Å, 3 Zr at 2.06–2.10 Å
H ×2 at 0.0000 0.0000 0.0000; neighbours 2 Fe at 1.78 Å, 3 Zr at 2.08 Å
Volume 195.8 Å³ per formula unit, formation energy -887 kJ/mol